Crystal structures of CuAl6H16P4O28 (calculated, ±7 meV/atom)

1) P-1, 453.0 Å³ per formula unit, relative energy 0 meV/atom; a = 7.371 Å, b = 7.596 Å, c = 9.855 Å, α = 68.4 °, β = 69.7 °, γ = 65.1 °
   Al: 6 O at 1.81–2.02 Å
   Cu: 6 O at 1.90–2.44 Å
   P: 4 O at 1.52–1.54 Å
   H: 1 O at 0.97–0.98 Å
   O: 0 to 1 P at 1.52–1.54 Å, 1 to 2 Al at 1.81–2.02 Å, 0 to 2 H at 0.97–0.98 Å, 0 to 1 Cu at 1.90–2.44 Å

2) P-1, 500.8 Å³ per formula unit, relative energy 284 meV/atom; a = 7.670 Å, b = 7.870 Å, c = 10.202 Å, α = 84.8 °, β = 68.3 °, γ = 61.7 °
   Al: 4 to 5 O at 1.71–2.04 Å
   Cu: 4 O at 1.91–2.00 Å
   P: 4 O at 1.51–1.56 Å
   H: 0 to 1 O at 0.96–1.01 Å, 0 to 1 H at 0.73 Å
   O: 0 to 1 P at 1.51–1.56 Å, 0 to 2 Al at 1.71–2.04 Å, 0 to 2 H at 0.96–1.01 Å, 0 to 1 Cu at 1.91–2.00 Å, 0 to 1 O at 1.43 Å

Crystal structures of CuAlCl4 (±0.9 kcal/mol)

A) Pna2_1, 144.3 Å³ per formula unit, energy above the lowest 0.3 kcal/mol; a = 12.656 Å, b = 7.523 Å, c = 6.063 Å
   Al (0.915, 0.250, 0.444): 4 Cl at 2.14 Å
   Cu (0.837, 0.998, 0.937): 4 Cl at 2.34–2.36 Å
   Cl (0.912, 0.256, 0.090): 1 Al at 2.14 Å, 1 Cu at 2.35 Å
   Cl (0.927, 0.745, 0.065): 1 Al at 2.14 Å, 1 Cu at 2.35 Å
   Cl (0.836, 0.013, 0.552): 1 Al at 2.14 Å, 1 Cu at 2.34 Å
   Cl (0.662, 0.982, 0.070): 1 Al at 2.14 Å, 1 Cu at 2.36 Å

B) P-42c, 144.5 Å³ per formula unit, energy above the lowest 0.0 kcal/mol; a = 5.351 Å, c = 10.091 Å
   Al (0.000, 0.500, 0.750): 4 Cl at 2.14 Å
   Cu (0.000, 0.000, 0.500): 4 Cl at 2.34 Å
   Cl (0.273, 0.240, 0.370): 1 Al at 2.14 Å, 1 Cu at 2.34 Å

Crystal structures of CuAlO2 (±7 meV/atom)

A) P6_3/mmc, 39.4 Å³ per formula unit, energy above the lowest 0 meV/atom; a = 2.844 Å, c = 11.259 Å
   Al (0.000, 0.000, 0.000): 6 O at 1.90 Å
   Cu (0.667, 0.333, 0.750): 2 O at 1.85 Å
   O (0.333, 0.667, 0.415): 1 Cu at 1.85 Å, 3 Al at 1.90 Å
B) R-3m, 39.4 Å³ per formula unit, energy above the lowest 0 meV/atom; a = 2.843 Å, c = 16.891 Å
   Al (0.667, 0.333, 0.833): 6 O at 1.90 Å
   Cu (0.000, 0.000, 0.000): 2 O at 1.85 Å
   O (0.000, 0.000, 0.890): 1 Cu at 1.85 Å, 3 Al at 1.90 Å